## Lowest-energy products of mixtures of solids, 0 K (calculated)

HfTe2 + Na2Te: no products of lower energy found

Ga2Te3 + 2 Gd ⟶ 2 Ga + Gd2Te3
Formation energies (eV): Ga2Te3 -2.04; Gd 0.00; Ga 0.00; Gd2Te3 -8.19.
ΔE = 2×(0.00) + 1×(-8.19) − 1×(-2.04) − 2×(0.00) = -6.15 ± 0.3 eV